# Crystal structures (computed, ±0.03 eV/atom)

Sb2S3O12
Space group R-3c (No. 167), 102 atoms in the conventional cell
Cell: a = 9.210 Å, c = 19.900 Å
Sb ×12 at 0.3333 0.6667 0.8146
S ×18 at 0.3186 0.9852 0.0833
O ×36 at 0.2946 0.8110 0.0860
O ×36 at 0.9316 0.3322 0.1450
Volume 243.6 Å³ per formula unit, formation energy −1.453 eV/atom

---

CrS2
Space group P-3m1 (No. 164), 3 atoms in the conventional cell
Cell: a = 3.323 Å, c = 5.248 Å
Cr ×1 at 0.0000 0.0000 0.0000
S ×2 at 0.3333 0.6667 0.2577
Volume 50.2 Å³ per formula unit, formation energy −0.626 eV/atom
Same arrangement of atoms: ZrSe2, PbI2, CoCl2, Ta2N

---

KAuGeS3
Space group P2_1/c (No. 14), 48 atoms in the conventional cell
Cell: a = 10.579 Å, b = 11.004 Å, c = 11.663 Å, β = 119.26 °
K ×4 at 0.6239 0.2651 0.2959
K ×4 at 0.0882 0.2311 0.1219
Ge ×4 at 0.3339 0.9986 0.9180
Ge ×4 at 0.3354 0.4958 0.9442
Au ×4 at 0.0122 0.9100 0.6408
Au ×4 at 0.9848 0.0825 0.8199
S ×4 at 0.1834 0.9969 0.9989
S ×4 at 0.4987 0.1501 0.9919
S ×4 at 0.2078 0.6639 0.8664
S ×4 at 0.7664 0.0030 0.2972
S ×4 at 0.4784 0.4735 0.8513
S ×4 at 0.7860 0.8282 0.5746
Volume 148.1 Å³ per formula unit, formation energy −0.694 eV/atom